## Li9T3P8O29 in P-3c1 (No. 165): T = V, Cr, Fe, Co and Cu (calculated, ±0.03 eV per atom)

Li9V3P8O29: a 9.693 Å; c 13.531 Å; T–O distance 1.98 Å; energy of formation -129.45 eV per formula unit. Li9Cr3P8O29: a 9.627 Å; c 13.511 Å; T–O distance 1.97 Å; energy of formation -127.70 eV per formula unit. Li9Fe3P8O29: a 9.679 Å; c 13.526 Å; T–O distance 1.99 Å; energy of formation -122.67 eV per formula unit. Li9Co3P8O29: a 9.472 Å; c 13.464 Å; T–O distance 1.90 Å; energy of formation -117.40 eV per formula unit. Li9Cu3P8O29: a 9.566 Å; c 13.511 Å; T–O distance 1.95 Å; energy of formation -110.60 eV per formula unit.

* * *

## LiG2Ge in Fm-3m (No. 225): G = Co, Rh and Ir (±5 kJ/mol per atom)

compound	a (Å)	volume per formula unit (Å³)	G–Ge distance (Å)	energy of formation (kJ/mol)
LiCo2Ge	5.598	43.9	2.42	-85
LiRh2Ge	5.832	49.6	2.53	-254
LiIr2Ge	5.861	50.3	2.54	-148